Reactions of solids, 0 K (computed)

3 BeF2 + Sc2O3 = 3 BeO + 2 ScF3   -26 ± 5 kcal/mol
3 MgS + Ga2O3 = 3 MgO + Ga2S3   -29 ± 6 kcal/mol
Sc2S3 + Gd2O3 = Sc2O3 + Gd2S3   -41 ± 5 kcal/mol
3 BaF2 + 2 LaI3 = 3 BaI2 + 2 LaF3   -70 ± 3 kcal/mol
3 Cs2O + 2 YF3 = 6 CsF + Y2O3   -184 ± 7 kcal/mol
2 Mg3N2 + 3 HfBr4 = 6 MgBr2 + Hf3N4   -302 ± 20 kcal/mol

3 BeSe + Y2S3 -> 3 BeS + Y2Se3
Formation energies (kcal/mol): BeSe -49; Y2S3 -281; BeS -62; Y2Se3 -253.
ΔE = 3×(-62) + 1×(-253) − 3×(-49) − 1×(-281) = -11 ± 8 kcal/mol

2 Cs2Se + ZrI4 -> 4 CsI + ZrSe2
Formation energies (kcal/mol): Cs2Se -89; ZrI4 -119; CsI -83; ZrSe2 -105.
ΔE = 4×(-83) + 1×(-105) − 2×(-89) − 1×(-119) = -140 ± 8 kcal/mol

K2O + CaI2 -> 2 KI + CaO
Formation energies (kcal/mol): K2O -83.7; CaI2 -128.4; KI -78.6; CaO -151.8.
ΔE = 2×(-78.6) + 1×(-151.8) − 1×(-83.7) − 1×(-128.4) ≈ -97 ± 2 kcal/mol

BaBr2 + ZnCl2 -> BaCl2 + ZnBr2
Formation energies (kcal/mol): BaBr2 -178.6; ZnCl2 -100.4; BaCl2 -206.8; ZnBr2 -76.6.
ΔE = 1×(-206.8) + 1×(-76.6) − 1×(-178.6) − 1×(-100.4) ≈ -4 ± 1 kcal/mol

Ag2S + BeBr2 -> 2 AgBr + BeS
Formation energies (kcal/mol): Ag2S -7.1; BeBr2 -84.7; AgBr -22.4; BeS -61.6.
ΔE = 2×(-22.4) + 1×(-61.6) − 1×(-7.1) − 1×(-84.7) ≈ -15 ± 3 kcal/mol

3 ZnF2 + Al2S3 -> 3 ZnS + 2 AlF3
Formation energies (kcal/mol): ZnF2 -184.6; Al2S3 -152.5; ZnS -48.3; AlF3 -362.1.
ΔE = 3×(-48.3) + 2×(-362.1) − 3×(-184.6) − 1×(-152.5) ≈ -163 ± 7 kcal/mol

Zn3N2 + Ga2S3 → 3 ZnS + 2 GaN
Formation energies (eV): Zn3N2 -0.239; Ga2S3 -4.337; ZnS -2.093; GaN -1.367.
ΔE = 3×(-2.093) + 2×(-1.367) − 1×(-0.239) − 1×(-4.337) ≈ -4.44 ± 0.3 eV

K2Te + 2 AgCl → 2 KCl + Ag2Te
Formation energies (eV): K2Te -3.56; AgCl -1.32; KCl -4.53; Ag2Te -0.34.
ΔE = 2×(-4.53) + 1×(-0.34) − 1×(-3.56) − 2×(-1.32) = -3.20 ± 0.2 eV

3 CdS + Gd2O3 → 3 CdO + Gd2S3
Formation energies (eV): CdS -1.60; Gd2O3 -19.06; CdO -2.66; Gd2S3 -11.97.
ΔE = 3×(-2.66) + 1×(-11.97) − 3×(-1.60) − 1×(-19.06) = 3.91 ± 0.3 eV

3 Ag2Te + 2 AlI3 → 6 AgI + Al2Te3
Formation energies (eV): Ag2Te -0.341; AlI3 -3.139; AgI -0.646; Al2Te3 -2.827.
ΔE = 6×(-0.646) + 1×(-2.827) − 3×(-0.341) − 2×(-3.139) ≈ 0.60 ± 0.5 eV

2 AgBr + CdS → Ag2S + CdBr2
Formation energies (eV): AgBr -0.974; CdS -1.602; Ag2S -0.309; CdBr2 -3.164.
ΔE = 1×(-0.309) + 1×(-3.164) − 2×(-0.974) − 1×(-1.602) ≈ 0.08 ± 0.14 eV

6 CsF + Al2Te3 → 3 Cs2Te + 2 AlF3
Formation energies (eV): CsF -5.755; Al2Te3 -2.827; Cs2Te -3.675; AlF3 -15.703.
ΔE = 3×(-3.675) + 2×(-15.703) − 6×(-5.755) − 1×(-2.827) ≈ -5.07 ± 0.5 eV

3 Na2S + 2 LuF3 → 6 NaF + Lu2S3
Formation energies (eV): Na2S -3.852; LuF3 -17.445; NaF -5.973; Lu2S3 -11.690.
ΔE = 6×(-5.973) + 1×(-11.690) − 3×(-3.852) − 2×(-17.445) ≈ -1.08 ± 0.4 eV

Na3N + YCl3 → 3 NaCl + YN
Formation energies (eV): Na3N 0.82; YCl3 -10.55; NaCl -4.28; YN -3.85.
ΔE = 3×(-4.28) + 1×(-3.85) − 1×(0.82) − 1×(-10.55) = -6.96 ± 0.3 eV

Rb2Te + BeF2 → 2 RbF + BeTe   1.57 ± 0.18 eV
Cd3N2 + Lu2S3 → 3 CdS + 2 LuN   -3.50 ± 0.3 eV
2 Li2S + ZrSe2 → 2 Li2Se + ZrS2   -0.12 ± 0.3 eV
Ca3N2 + 3 CdF2 → 3 CaF2 + Cd3N2   -9.81 ± 0.5 eV
K2S + BaI2 → 2 KI + BaS   -1.64 ± 0.14 eV
2 SrO + HfTe2 → 2 SrTe + HfO2   -4.45 ± 0.2 eV
3 AgF + ScBr3 → 3 AgBr + ScF3   -6.33 ± 0.07 eV
3 MgCl2 + Ga2O3 → 3 MgO + 2 GaCl3   1.81 ± 0.2 eV
2 MgS + HfI4 → 2 MgI2 + HfS2   -0.83 ± 0.2 eV
3 Ag2S + Al2Te3 → 3 Ag2Te + Al2S3   -3.89 ± 0.4 eV